## Lowest-energy products of mixtures of solids, 0 K (computed, from a machine-learned potential)

Dy2S3 + 2 Pm -> Dy + DyS + 2 PmS
Formation energies (eV): Dy2S3 −11.985; Pm 0.000; Dy 0.000; DyS −4.579; PmS −4.790.
ΔE = 1×(0.000) + 1×(−4.579) + 2×(−4.790) − 1×(−11.985) − 2×(0.000) ≈ −2.17 ± 0.2 eV

CaBr2 + SiBr4: no products of lower energy found

SrTe + HfTe2: no products of lower energy found

---

## Coordination of Dy by S alone, 233 crystal sites

{"neighbours": "8", "share": "48%"}
{"neighbours": "6", "share": "36%"}
{"neighbours": "7", "share": "13%"}
{"neighbours": "other", "share": "2%"}

---

## Lowest-energy products of mixtures of solids, 0 K

Dy2S3 + K ⟶ DyS + KDyS2   -30 ± 5 kcal/mol
XeF4 + SmF3: no products of lower energy found
3 ReCl4 + 4 Ho ⟶ 3 Re + 4 HoCl3   -680 ± 9 kcal/mol
6 PuS2 + 2 Bi ⟶ Bi2S3 + 3 Pu2S3   -38 ± 40 kcal/mol
Lu2Te3 + 6 Rb ⟶ 2 Lu + 3 Rb2Te   -62 ± 10 kcal/mol
WS2 + Ga2S3: no products of lower energy found
H2O + PbO2: no products of lower energy found
YbCl3 + BaCl2: no products of lower energy found

---

## Polymorphs of MgDyS3 (±3 kJ/mol)

A) C2/m, 126.1 Å³ per formula unit, energy above the lowest 47.5 kJ/mol; a = 7.704 Å, b = 11.321 Å, c = 6.654 Å, β = 119.6 °
   Dy (0.219, 0.000, 0.249): 6 S at 2.65–2.90 Å
   Mg (0.500, 0.838, 0.000): 6 S at 2.50–2.91 Å
   S (0.425, 0.651, 0.154): 2 Mg at 2.54–2.91 Å, 2 Dy at 2.65–2.90 Å
   S (0.419, 0.000, 0.710): 2 Mg at 2.50 Å, 2 Dy at 2.66 Å

B) R-3, 112.1 Å³ per formula unit, energy above the lowest 0.0 kJ/mol; a = 6.743 Å, c = 17.077 Å
   Dy (0.667, 0.333, 0.685): 6 S at 2.67–2.73 Å
   Mg (0.333, 0.667, 0.817): 6 S at 2.52–2.67 Å
   S (0.650, 0.683, 0.915): 2 Mg at 2.52–2.67 Å, 2 Dy at 2.67–2.73 Å